Crystal structure (calculated, machine-learned potential, ±0.05 eV/atom)

Tb5Ir2
Space group C2/c (No. 15), 28 atoms in the conventional cell
Cell: a = 15.777 Å, b = 6.401 Å, c = 7.213 Å, β = 97.07 °
Tb ×8 at 0.0918 0.8839 0.9205
Tb ×8 at 0.2195 0.4261 0.8156
Tb ×4 at 0.0000 0.4231 0.7500
Ir ×8 at 0.1106 0.7104 0.5771
Volume 180.7 Å³ per formula unit, formation energy -0.597 eV/atom